# Crystal structures (computed, from a machine-learned potential, ±5 kJ/mol per atom)

U5As3Se2
Space group I4/m (No. 87), 40 atoms in the conventional cell
Cell: a = 11.143 Å, c = 7.047 Å
U ×16 at 0.6981 0.5994 0.2478; neighbours 5 As at 3.02–3.07 Å, 3 Se at 3.05 Å
U ×4 at 0.0000 0.5000 0.2500; neighbours 4 As at 3.04 Å, 4 Se at 3.06 Å
As ×8 at 0.8016 0.3996 0.0000; neighbours 8 U at 3.04–3.07 Å
As ×2 at 0.5000 0.5000 0.0000; neighbours 8 U at 3.02 Å
As ×2 at 0.5000 0.5000 0.5000; neighbours 8 U at 3.04 Å
Se ×8 at 0.8996 0.7004 0.0000; neighbours 8 U at 3.05 Å
Volume 218.7 Å³ per formula unit, formation energy -1042 kJ/mol

MoC6N9
Space group P2_1 (No. 4), 32 atoms in the conventional cell
Cell: a = 6.690 Å, b = 11.091 Å, c = 6.729 Å, β = 108.46 °
Mo ×2 at 0.1011 0.2468 0.2107; neighbours 6 N at 2.11–2.14 Å
C ×2 at 0.7701 0.2566 0.4416; neighbours 2 N at 1.17–1.29 Å
C ×2 at 0.2113 0.8132 0.2387; neighbours 2 N at 1.17–1.30 Å
C ×2 at 0.6495 0.8753 0.0562; neighbours 2 N at 1.17–1.30 Å
C ×2 at 0.2802 0.0837 0.6126; neighbours 2 N at 1.17–1.30 Å
C ×2 at 0.8139 0.5638 0.1020; neighbours 2 N at 1.17–1.30 Å
C ×2 at 0.2689 0.4123 0.6055; neighbours 2 N at 1.17–1.29 Å
N ×2 at 0.6816 0.3094 0.5635; neighbours 2 C at 1.29 Å
N ×2 at 0.8461 0.2098 0.3267; neighbours 1 C at 1.17 Å, 1 Mo at 2.13 Å
N ×2 at 0.1207 0.8202 0.0597; neighbours 1 C at 1.17 Å, 1 Mo at 2.11 Å
N ×2 at 0.6160 0.9378 0.2056; neighbours 2 C at 1.29 Å
N ×2 at 0.2859 0.0203 0.7760; neighbours 2 C at 1.30 Å
N ×2 at 0.6728 0.8196 0.9176; neighbours 1 C at 1.17 Å, 1 Mo at 2.12 Å
N ×2 at 0.2810 0.1393 0.4654; neighbours 1 C at 1.17 Å, 1 Mo at 2.12 Å
N ×2 at 0.9021 0.5988 0.9886; neighbours 1 C at 1.17 Å, 1 Mo at 2.12 Å
N ×2 at 0.1689 0.3921 0.4315; neighbours 1 C at 1.17 Å, 1 Mo at 2.14 Å
Volume 236.8 Å³ per formula unit, formation energy 729 kJ/mol

BaMgCuYMnO5
Space group Pm (No. 6), 10 atoms in the conventional cell
Cell: a = 4.090 Å, b = 3.814 Å, c = 9.667 Å, β = 99.47 °
Ba ×1 at 0.7191 0.5000 0.8923; neighbours 6 O at 2.44–3.02 Å
Y ×1 at 0.4679 0.5000 0.5281; neighbours 7 O at 2.24–2.59 Å
Mg ×1 at 0.3140 0.0000 0.1462; neighbours 3 O at 1.89–2.08 Å
Mn ×1 at 0.8937 0.0000 0.3500; neighbours 5 O at 2.04–2.33 Å
Cu ×1 at 0.1307 0.0000 0.7297; neighbours 4 O at 1.92–2.20 Å
O ×1 at 0.3919 0.0000 0.3448; neighbours 1 Mg at 1.89 Å, 2 Mn at 2.04 Å, 2 Y at 2.59 Å
O ×1 at 0.9320 0.5000 0.4312; neighbours 2 Mn at 2.06 Å, 2 Y at 2.24 Å
O ×1 at 0.6000 0.0000 0.6464; neighbours 2 Cu at 2.19 Å, 2 Y at 2.24 Å, 2 Ba at 3.02 Å
O ×1 at 0.1731 0.5000 0.7460; neighbours 2 Cu at 1.92 Å, 2 Ba at 2.44–2.51 Å, 1 Y at 2.59 Å
O ×1 at 0.7980 0.0000 0.1056; neighbours 2 Mg at 2.08 Å, 1 Mn at 2.33 Å, 2 Ba at 2.79 Å
Volume 148.7 Å³ per formula unit, formation energy -2249 kJ/mol